## Crystal structures (calculated, ±0.05 eV/atom)

### BiN
Space group Pmmn (No. 59), 4 atoms in the conventional cell, origin choice 2
Cell: a = 3.542 Å, b = 4.476 Å, c = 4.753 Å
Bi ×2 at 0.7500 0.7500 0.7745
N ×2 at 0.7500 0.2500 0.9445
Volume 37.7 Å³ per formula unit, formation energy 0.778 eV/atom

---

### ScNb2Ru5B2
Space group Cmmm (No. 65), 40 atoms in the conventional cell
Cell: a = 13.220 Å, b = 13.256 Å, c = 3.040 Å
Sc ×4 at 0.6744 0.0000 0.0000
Nb ×4 at 0.7500 0.7500 0.0000
Nb ×4 at 0.0000 0.8241 0.0000
B ×4 at 0.8772 0.0000 0.0000
B ×4 at 0.0000 0.6197 0.0000
Ru ×2 at 0.0000 0.0000 0.5000
Ru ×2 at 0.5000 0.0000 0.5000
Ru ×8 at 0.8269 0.8927 0.5000
Ru ×8 at 0.1037 0.6811 0.5000
Volume 133.2 Å³ per formula unit, formation energy -0.537 eV/atom